Relaxed crystal structures (calculated, ±0.05 eV/atom)

Ni12La18O41
Space group P1 (No. 1), 71 atoms in the conventional cell
Cell: a = 9.789 Å, b = 10.256 Å, c = 10.545 Å, α = 86.73 °, β = 75.80 °, γ = 89.47 °
La: neighbours 6 to 10 O at 2.26–3.33 Å
Ni: neighbours 3 to 5 O at 1.82–2.24 Å
O: neighbours 0 to 1 O at 1.49–1.53 Å, 1 to 5 La at 2.26–3.33 Å, 0 to 3 Ni at 1.82–2.24 Å
Volume 1024.6 Å³ per formula unit, formation energy -2.521 eV/atom

---

Sr2MgCuCN2O2
Space group P1 (No. 1), 9 atoms in the conventional cell
Cell: a = 3.784 Å, b = 3.924 Å, c = 10.444 Å, α = 84.29 °, β = 82.35 °, γ = 89.97 °
Sr ×1 at 0.5445 0.5041 0.7013; neighbours 4 O at 2.53–2.62 Å, 4 N at 2.75–3.03 Å
Sr ×1 at 0.6628 0.5857 0.3816; neighbours 4 O at 2.48–2.51 Å
Mg ×1 at 0.2595 0.1500 0.1117; neighbours 2 N at 2.14–2.24 Å
Cu ×1 at 0.1060 0.0458 0.5350; neighbours 4 O at 1.89–1.96 Å
C ×1 at 0.9030 0.0371 0.8994; neighbours 2 N at 1.23–1.24 Å
N ×1 at 0.0288 0.9442 0.7944; neighbours 1 C at 1.23 Å, 4 Sr at 2.75–3.03 Å
N ×1 at 0.7837 0.1425 0.0049; neighbours 1 C at 1.24 Å, 2 Mg at 2.14–2.24 Å
O ×1 at 0.6066 0.0458 0.5338; neighbours 2 Cu at 1.89 Å, 4 Sr at 2.51–2.62 Å
O ×1 at 0.1050 0.5448 0.5377; neighbours 2 Cu at 1.96 Å, 4 Sr at 2.48–2.53 Å
Volume 152.9 Å³ per formula unit, formation energy -1.157 eV/atom

---

NdCu5In7
Space group Imm2 (No. 44), 26 atoms in the conventional cell
Cell: a = 5.512 Å, b = 9.317 Å, c = 9.284 Å
Nd ×2 at 0.5000 0.5000 0.4996; neighbours 10 In at 3.14–3.47 Å, 10 Cu at 3.50–3.60 Å
In ×2 at 0.5000 0.5000 0.1551; neighbours 4 Cu at 2.90 Å, 9 In at 2.95–3.50 Å, 1 Nd at 3.20 Å
In ×2 at 0.5000 0.5000 0.8373; neighbours 6 Cu at 2.77–2.92 Å, 7 In at 2.95–3.43 Å, 1 Nd at 3.14 Å
In ×4 at 0.0000 0.3407 0.9875; neighbours 5 Cu at 2.73–2.93 Å, 8 In at 2.97–3.50 Å, 1 Nd at 3.18 Å
In ×2 at 0.0000 0.5000 0.2717; neighbours 4 Cu at 2.74 Å, 6 In at 2.90–3.03 Å, 2 Nd at 3.47 Å
In ×4 at 0.5000 0.8022 0.0129; neighbours 5 Cu at 2.66–2.83 Å, 5 In at 2.90–3.25 Å, 2 Nd at 3.32 Å
Cu ×8 at 0.2560 0.7450 0.7508; neighbours 7 In at 2.66–2.93 Å, 3 Cu at 2.69–2.82 Å, 2 Nd at 3.53–3.60 Å
Cu ×2 at 0.0000 0.5000 0.7322; neighbours 4 Cu at 2.69 Å, 6 In at 2.75–2.92 Å, 2 Nd at 3.50 Å
Volume 238.4 Å³ per formula unit, formation energy -0.237 eV/atom

---

YHf2Pb
Space group Fm-3m (No. 225), 16 atoms in the conventional cell
Cell: a = 7.181 Å
Y ×4 at 0.5000 0.5000 0.0000; neighbours 8 Hf at 3.11 Å, 6 Pb at 3.59 Å
Hf ×8 at 0.2500 0.7500 0.7500; neighbours 4 Y at 3.11 Å, 4 Pb at 3.11 Å, 6 Hf at 3.59 Å
Pb ×4 at 0.5000 0.0000 0.0000; neighbours 8 Hf at 3.11 Å, 6 Y at 3.59 Å
Volume 92.6 Å³ per formula unit, formation energy 0.173 eV/atom
Same arrangement of atoms: MgAg2Zn, Hf2OsPd, Ti2MnZn, LiRh2Al

---

InRhO3
Space group Pnma (No. 62), 20 atoms in the conventional cell
Cell: a = 5.403 Å, b = 7.666 Å, c = 5.214 Å
In ×4 at 0.0653 0.7500 0.0254; neighbours 8 O at 2.13–2.85 Å
Rh ×4 at 0.0000 0.5000 0.5000; neighbours 6 O at 2.01–2.08 Å
O ×4 at 0.4307 0.7500 0.8621; neighbours 2 Rh at 2.08 Å, 2 In at 2.15 Å
O ×8 at 0.3028 0.5776 0.3066; neighbours 2 Rh at 2.01 Å, 3 In at 2.13–2.85 Å
Volume 54.0 Å³ per formula unit, formation energy -1.357 eV/atom

---

La3ScO6
Space group Cmc2_1 (No. 36), 40 atoms in the conventional cell
Cell: a = 9.398 Å, b = 11.792 Å, c = 5.811 Å
La ×8 at 0.6947 0.1069 0.9668; neighbours 7 O at 2.35–2.75 Å
La ×4 at 0.0000 0.8956 0.9271; neighbours 7 O at 2.43–2.61 Å
Sc ×4 at 0.0000 0.6880 0.4971; neighbours 4 O at 1.97–2.01 Å
O ×8 at 0.8402 0.0126 0.6985; neighbours 4 La at 2.35–2.43 Å
O ×8 at 0.8458 0.7609 0.6721; neighbours 1 Sc at 1.97 Å, 3 La at 2.42–2.61 Å
O ×4 at 0.0000 0.5388 0.6589; neighbours 1 Sc at 2.00 Å, 4 La at 2.68–2.75 Å
O ×4 at 0.0000 0.7161 0.1560; neighbours 1 Sc at 2.01 Å, 3 La at 2.49 Å
Volume 161.0 Å³ per formula unit, formation energy -3.740 eV/atom

---

TmPdZn
Space group P-62m (No. 189), 9 atoms in the conventional cell
Cell: a = 7.172 Å, c = 3.794 Å
Tm ×3 at 0.4054 0.4054 0.0000; neighbours 5 Pd at 2.89–2.91 Å, 6 Zn at 3.10–3.17 Å, 6 Tm at 3.77–3.79 Å
Zn ×3 at 0.7477 0.7477 0.5000; neighbours 4 Pd at 2.62–2.73 Å, 6 Tm at 3.10–3.17 Å
Pd ×1 at 0.0000 0.0000 0.0000; neighbours 6 Zn at 2.62 Å, 3 Tm at 2.91 Å
Pd ×2 at 0.6667 0.3333 0.5000; neighbours 3 Zn at 2.73 Å, 6 Tm at 2.89 Å
Volume 56.3 Å³ per formula unit, formation energy -0.779 eV/atom
Same arrangement of atoms: GdPdZn, PrPdHg, HoPdZn

---

Yb4S7
Space group I-42m (No. 121), 22 atoms in the conventional cell
Cell: a = 5.295 Å, c = 15.453 Å
Yb ×8 at 0.2444 0.7556 0.8634; neighbours 8 S at 2.73–2.82 Å
S ×8 at 0.2423 0.7577 0.6828; neighbours 5 Yb at 2.73–2.79 Å
S ×2 at 0.5000 0.5000 0.5000; neighbours 4 Yb at 2.79 Å
S ×4 at 0.0000 0.5000 0.0000; neighbours 4 Yb at 2.82 Å
Volume 216.6 Å³ per formula unit, formation energy -1.860 eV/atom

* * *

Relaxed crystal structure (±3 kJ/mol per atom)

Pb2Mn2Si2O9
Space group P2_1 (No. 4), 30 atoms in the conventional cell
Cell: a = 6.165 Å, b = 10.999 Å, c = 6.223 Å, β = 108.40 °
Mn ×2 at 0.5904 0.4848 0.5838; neighbours 5 O at 1.81–2.40 Å
Mn ×2 at 0.3181 0.2308 0.6763; neighbours 5 O at 1.88–2.08 Å
Si ×2 at 0.8019 0.2698 0.5886; neighbours 4 O at 1.60–1.65 Å
Si ×2 at 0.6198 0.7260 0.8122; neighbours 4 O at 1.60–1.66 Å
Pb ×2 at 0.7322 0.0250 0.0959; neighbours 6 O at 2.23–2.94 Å
Pb ×2 at 0.9411 0.4660 0.2619; neighbours 7 O at 2.35–3.06 Å
O ×2 at 0.6564 0.2484 0.3214; neighbours 2 Si at 1.64–1.66 Å, 2 Pb at 2.94–3.06 Å
O ×2 at 0.3586 0.0810 0.1235; neighbours 1 Si at 1.64 Å, 1 Mn at 2.04 Å, 2 Pb at 2.44–2.82 Å
O ×2 at 0.3778 0.7813 0.2709; neighbours 1 Si at 1.62 Å, 2 Mn at 1.88–2.40 Å
O ×2 at 0.2909 0.4848 0.5602; neighbours 1 Mn at 1.81 Å, 2 Pb at 2.23–2.37 Å
O ×2 at 0.1082 0.9116 0.3908; neighbours 1 Si at 1.65 Å, 1 Mn at 1.99 Å, 2 Pb at 2.35–2.76 Å
O ×2 at 0.3252 0.3100 0.9624; neighbours 1 Si at 1.62 Å, 1 Mn at 1.97 Å, 1 Pb at 2.40 Å
O ×2 at 0.9845 0.6783 0.3379; neighbours 1 Si at 1.60 Å, 1 Mn at 1.93 Å, 1 Pb at 2.38 Å
O ×2 at 0.4103 0.0484 0.6933; neighbours 2 Mn at 1.86–2.08 Å, 2 Pb at 2.44–2.67 Å
O ×2 at 0.7692 0.7537 0.6485; neighbours 1 Si at 1.60 Å, 1 Mn at 1.94 Å, 1 Pb at 2.89 Å
Volume 200.2 Å³ per formula unit, formation energy -3137 kJ/mol